## Crystal structures (calculated, ±0.03 eV per atom)

Ba6CaCu6Hg3Eu2O21
Space group C2/m (No. 12), 78 atoms in the conventional cell
Cell: a = 16.325 Å, b = 5.451 Å, c = 13.546 Å, β = 113.66 °
Ba ×4 at 0.2659 0.0000 0.7992
Ba ×4 at 0.4305 0.5000 0.7917
Ba ×4 at 0.0981 0.5000 0.7953
Ca ×2 at 0.0000 0.5000 0.5000
Eu ×4 at 0.3348 0.5000 0.4989
Cu ×4 at 0.0447 0.0000 0.6339
Cu ×4 at 0.2102 0.5000 0.6338
Cu ×4 at 0.3780 0.0000 0.6319
Hg ×4 at 0.3395 0.5000 0.9998
Hg ×2 at 0.0000 0.5000 0.0000
O ×4 at 0.1131 0.0000 0.8365
O ×4 at 0.2775 0.5000 0.8357
O ×4 at 0.4445 0.0000 0.8354
O ×8 at 0.1243 0.7540 0.6199
O ×8 at 0.2891 0.2495 0.6174
O ×8 at 0.4557 0.7466 0.6207
O ×2 at 0.0000 0.0000 0.0000
O ×4 at 0.6229 0.0000 0.9987
Volume 552.1 Å³ per formula unit, formation energy -73.66 eV per formula unit

---

RbLi7Ni2O6
Space group P-1 (No. 2), 16 atoms in the conventional cell
Cell: a = 3.593 Å, b = 5.312 Å, c = 9.931 Å, α = 86.89 °, β = 89.42 °, γ = 70.51 °
Rb ×1 at 0.0000 0.0000 0.0000
Li ×2 at 0.1820 0.6412 0.2634
Li ×2 at 0.7315 0.5354 0.0951
Li ×2 at 0.2489 0.5039 0.5843
Li ×1 at 0.5000 0.0000 0.5000
Ni ×2 at 0.6009 0.8557 0.7465
O ×2 at 0.6147 0.7802 0.2549
O ×2 at 0.6692 0.6651 0.5899
O ×2 at 0.6933 0.6141 0.8927
Volume 178.4 Å³ per formula unit, formation energy -27.49 eV per formula unit

---

BeLa3TiS7
Space group P6_3 (No. 173), 24 atoms in the conventional cell
Cell: a = 10.233 Å, c = 5.778 Å
La ×6 at 0.1376 0.3909 0.7476
Ti ×2 at 0.0000 0.0000 0.5127
Be ×2 at 0.3333 0.6667 0.1604
S ×6 at 0.0777 0.2253 0.2661
S ×6 at 0.4047 0.5181 0.0338
S ×2 at 0.3333 0.6667 0.5168
Volume 262.0 Å³ per formula unit, formation energy -24.77 eV per formula unit